## Relaxed crystal structures (calculated, from a machine-learned potential, ±0.05 eV per atom)

Zn4CN4
Space group P2_1/c (No. 14), 36 atoms in the conventional cell
Cell: a = 3.155 Å, b = 13.033 Å, c = 9.960 Å, β = 90.51 °
Zn ×4 at 0.7510 0.8316 0.3919; neighbours 3 N at 1.94–2.09 Å
Zn ×4 at 0.7572 0.9659 0.6049; neighbours 4 N at 2.05–2.16 Å
Zn ×4 at 0.7555 0.1326 0.1394; neighbours 4 N at 1.98–2.10 Å
Zn ×4 at 0.7562 0.2279 0.3587; neighbours 4 N at 2.05–2.11 Å
C ×4 at 0.0565 0.9322 0.1399; neighbours 2 N at 1.22–1.23 Å
N ×4 at 0.7370 0.7886 0.7768; neighbours 5 Zn at 1.94–2.11 Å
N ×4 at 0.7346 0.1102 0.4981; neighbours 6 Zn at 2.04–2.16 Å
N ×4 at 0.9162 0.9906 0.2263; neighbours 1 C at 1.23 Å, 2 Zn at 2.05–2.10 Å
N ×4 at 0.1936 0.8713 0.0586; neighbours 1 C at 1.22 Å, 2 Zn at 1.98–2.05 Å
Volume 102.4 Å³ per formula unit, formation energy -0.06 eV per formula unit

Dy6Al2SiS14
Space group P3 (No. 143), 23 atoms in the conventional cell
Cell: a = 9.705 Å, c = 5.763 Å
Dy ×3 at 0.1338 0.3657 0.9323; neighbours 8 S at 2.74–3.43 Å
Dy ×3 at 0.8596 0.6325 0.4184; neighbours 8 S at 2.72–3.16 Å
Al ×1 at 0.0000 0.0000 0.1344; neighbours 6 S at 2.42–2.46 Å
Al ×1 at 0.6667 0.3333 0.0048; neighbours 4 S at 2.19–2.24 Å
Si ×1 at 0.3333 0.6667 0.5099; neighbours 4 S at 2.10–2.13 Å
S ×1 at 0.3333 0.6667 0.1457; neighbours 1 Si at 2.10 Å, 3 Dy at 2.85 Å
S ×1 at 0.6667 0.3333 0.6252; neighbours 1 Al at 2.19 Å, 3 Dy at 2.81 Å
S ×3 at 0.0941 0.2379 0.3687; neighbours 1 Al at 2.42 Å, 4 Dy at 2.72–3.43 Å
S ×3 at 0.9103 0.7575 0.9026; neighbours 1 Al at 2.46 Å, 4 Dy at 2.74–3.16 Å
S ×3 at 0.1045 0.5842 0.6577; neighbours 1 Si at 2.13 Å, 3 Dy at 2.77–2.98 Å
S ×3 at 0.9081 0.4248 0.1604; neighbours 1 Al at 2.24 Å, 3 Dy at 2.73–2.85 Å
Volume 470.1 Å³ per formula unit, formation energy -45.75 eV per formula unit